## Crystal structures of AlFe2S4 (calculated, machine-learned potential, ±1.1 kcal/mol)

1) Imma, 115.6 Å³ per formula unit, energy above the lowest 17.1 kcal/mol
   Al: 6 S at 2.37–2.41 Å
   Fe: 6 S at 2.32 Å
   Fe: 6 S at 2.44–2.50 Å
   S: 3 Fe at 2.33–2.44 Å, 1 Al at 2.37 Å
   S: 3 Fe at 2.32–2.50 Å, 2 Al at 2.41 Å
2) Imma, 123.5 Å³ per formula unit, energy above the lowest 0.0 kcal/mol
   Al: 6 S at 2.40 Å
   Fe: 4 S at 2.26–2.31 Å
   Fe: 6 S at 2.43 Å
   S: 3 Fe at 2.26–2.43 Å, 1 Al at 2.40 Å
   S: 2 Fe at 2.31–2.43 Å, 2 Al at 2.41 Å

---

## Crystal structures of AlFeW2O8 (±1.9 kcal/mol)

1) P1, 133.7 Å³ per formula unit, relative energy 24.3 kcal/mol; a = 4.929 Å, b = 5.390 Å, c = 5.597 Å, α = 73.6 °, β = 89.8 °, γ = 70.4 °
   Al: 5 O at 1.79–1.94 Å
   Fe: 5 O at 1.91–2.24 Å
   W: 6 O at 1.77–2.22 Å
   O: 0 to 1 Al at 1.79–1.94 Å, 1 to 2 W at 1.77–2.22 Å, 0 to 1 Fe at 1.91–2.24 Å
2) P2/c, 123.6 Å³ per formula unit, relative energy 0.0 kcal/mol; a = 4.963 Å, b = 5.481 Å, c = 10.234 Å, β = 117.4 °
   Al: 6 O at 1.88–1.95 Å
   Fe: 6 O at 2.01–2.12 Å
   W: 6 O at 1.83–2.12 Å
   O: 1 to 2 W at 1.83–2.12 Å, 0 to 1 Al at 1.88–1.95 Å, 0 to 1 Fe at 2.01–2.12 Å

---

## Crystal structures of AlGaN2 (±3 kJ/mol)

A) P-4m2, 43.4 Å³ per formula unit, relative energy 4.3 kJ/mol; a = 3.135 Å, c = 4.417 Å
   Al (0.500, 0.500, 0.500): 4 N at 1.89 Å
   Ga (0.000, 0.000, 0.000): 4 N at 1.95 Å
   N (0.500, 0.000, 0.739): 2 Al at 1.89 Å, 2 Ga at 1.95 Å
B) P3m1, 43.4 Å³ per formula unit, relative energy 0.0 kJ/mol; a = 3.140 Å, c = 5.083 Å
   Al (0.333, 0.667, 0.999): 4 N at 1.89 Å
   Ga (0.000, 0.000, 0.498): 4 N at 1.93–1.96 Å
   N (0.000, 0.000, 0.112): 3 Al at 1.90 Å, 1 Ga at 1.96 Å
   N (0.333, 0.667, 0.627): 1 Al at 1.89 Å, 3 Ga at 1.93 Å

---

## Crystal structures of AlH10C3N (±7 meV/atom)

a) P2_1/c, 123.9 Å³ per formula unit, relative energy 0 meV/atom; a = 5.234 Å, b = 9.769 Å, c = 10.471 Å, β = 112.2 °
   Al: 2 H at 1.59–1.63 Å, 2 N at 1.93–1.99 Å
   H: 0 to 1 Al at 1.59–1.63 Å, 0 to 1 C at 1.09 Å
   C: 2 to 3 H at 1.09 Å, 0 to 1 N at 1.47 Å, 0 to 1 C at 1.52 Å
   N: 2 C at 1.47 Å, 2 Al at 1.93–1.99 Å

b) C2/c, 128.6 Å³ per formula unit, relative energy 0 meV/atom; a = 9.862 Å, b = 10.872 Å, c = 10.404 Å, β = 112.7 °
   Al: 2 H at 1.59–1.64 Å, 2 N at 1.93–2.00 Å
   H: 0 to 1 Al at 1.59–1.64 Å, 0 to 1 C at 1.09 Å
   C: 2 to 3 H at 1.09 Å, 0 to 1 N at 1.48 Å, 0 to 1 C at 1.52 Å
   N: 2 C at 1.48 Å, 2 Al at 1.93–2.00 Å